## Median bond lengths in relaxed crystals (calculated)

| bond | neighbours | average length, median (Å) | average length, middle 80% (Å) | crystals | example |
| --- | --- | --- | --- | --- | --- |
| Rh(V)–F | 6 | 1.87 | 1.85–1.90 | 4 | LiRhF6 |